# Relaxed crystal structures (computed, machine-learned potential, ±0.05 eV per atom)

Ba8Co7O19
Space group P1 (No. 1), 68 atoms in the conventional cell
Cell: a = 10.345 Å, b = 10.393 Å, c = 11.457 Å, α = 106.33 °, β = 105.34 °, γ = 113.33 °
Ba: neighbours 8 to 10 O at 2.52–3.61 Å
Co: neighbours 5 to 6 O at 1.73–2.31 Å, 0 to 2 Co at 2.29–2.57 Å
O: neighbours 1 to 2 Co at 1.73–2.31 Å, 3 to 4 Ba at 2.52–3.61 Å
Volume 490.8 Å³ per formula unit, formation energy -70.93 eV per formula unit

Ta2FeRu
Space group P4/mmm (No. 123), 4 atoms in the conventional cell
Cell: a = 4.420 Å, c = 3.090 Å
Ta ×2 at 0.0000 0.5000 0.5000
Fe ×1 at 0.5000 0.5000 0.0000
Ru ×1 at 0.0000 0.0000 0.0000
Volume 60.4 Å³ per formula unit, formation energy -0.98 eV per formula unit
Same arrangement of atoms: Hf2MnOs, Y2IrPt, Ti2FeRh, Hf2FeRu

Li2Mn3B3O9
Space group P-1 (No. 2), 34 atoms in the conventional cell
Cell: a = 5.180 Å, b = 5.218 Å, c = 14.951 Å, α = 86.04 °, β = 88.96 °, γ = 60.33 °
Li ×2 at 0.8302 0.6716 0.8868
Li ×2 at 0.4986 0.3178 0.5691
Mn ×2 at 0.5277 0.3084 0.9144
Mn ×2 at 0.1399 0.3272 0.7502
Mn ×2 at 0.1835 0.9774 0.5865
B ×2 at 0.1832 0.9692 0.9113
B ×2 at 0.5014 0.6620 0.7515
B ×2 at 0.8414 0.6504 0.5844
O ×2 at 0.1668 0.2408 0.8791
O ×2 at 0.4609 0.7389 0.9386
O ×2 at 0.9394 0.9414 0.9128
O ×2 at 0.4749 0.4175 0.7708
O ×2 at 0.7640 0.6636 0.7611
O ×2 at 0.2568 0.9283 0.7232
O ×2 at 0.1105 0.4096 0.6194
O ×2 at 0.6076 0.6108 0.5665
O ×2 at 0.8307 0.9145 0.5592
Volume 175.2 Å³ per formula unit, formation energy -40.91 eV per formula unit